# Crystal structures (computed, machine-learned potential, ±0.05 eV/atom)

### BePrO3
Space group Pm-3m (No. 221), 5 atoms in the conventional cell
Cell: a = 3.554 Å
Pr ×1 at 0.5000 0.5000 0.5000; neighbours 12 O at 2.51 Å
Be ×1 at 0.0000 0.0000 0.0000; neighbours 6 O at 1.78 Å
O ×3 at 0.0000 0.0000 0.5000; neighbours 2 Be at 1.78 Å, 4 Pr at 2.51 Å
Volume 44.9 Å³ per formula unit, formation energy -2.828 eV/atom

### Yb5Si3
Space group P6_3/mcm (No. 193), 16 atoms in the conventional cell
Cell: a = 8.465 Å, c = 6.415 Å
Yb ×4 at 0.6667 0.3333 0.0000; neighbours 6 Si at 3.08 Å, 8 Yb at 3.21–3.53 Å
Yb ×6 at 0.7329 0.7329 0.7500; neighbours 5 Si at 2.89–3.36 Å, 10 Yb at 3.53–3.92 Å
Si ×6 at 0.3845 0.3845 0.7500; neighbours 9 Yb at 2.89–3.36 Å
Volume 199.0 Å³ per formula unit, formation energy -0.471 eV/atom

### Li6Fe2O5F2
Space group P-1 (No. 2), 30 atoms in the conventional cell
Cell: a = 5.783 Å, b = 5.790 Å, c = 9.749 Å, α = 97.61 °, β = 92.78 °, γ = 118.90 °
Li ×2 at 0.7945 0.8728 0.9082; neighbours 4 O at 1.95–2.15 Å, 1 F at 2.19 Å
Li ×2 at 0.5218 0.8626 0.3937; neighbours 4 O at 1.95–2.19 Å, 1 F at 2.07 Å
Li ×2 at 0.0850 0.8810 0.4204; neighbours 3 O at 1.88–1.98 Å, 1 F at 2.06 Å
Li ×2 at 0.3126 0.8649 0.9044; neighbours 3 O at 1.89–1.97 Å, 1 F at 2.01 Å
Li ×2 at 0.6656 0.5852 0.1113; neighbours 4 O at 1.92–2.20 Å, 1 F at 1.98 Å
Li ×2 at 0.9288 0.5900 0.6071; neighbours 4 O at 1.95–2.13 Å, 1 F at 2.09 Å
Fe ×2 at 0.2070 0.6077 0.1169; neighbours 4 O at 1.87–2.01 Å, 2 F at 2.14–2.29 Å
Fe ×2 at 0.4566 0.6216 0.6186; neighbours 4 O at 1.88–1.98 Å, 2 F at 2.20 Å
O ×2 at 0.5067 0.7625 0.0245; neighbours 1 Fe at 1.87 Å, 5 Li at 1.89–2.01 Å
O ×2 at 0.2634 0.7559 0.5287; neighbours 5 Li at 1.88–2.00 Å, 1 Fe at 1.88 Å
O ×2 at 0.7400 0.7377 0.4951; neighbours 2 Fe at 1.96–1.98 Å, 4 Li at 1.96–2.04 Å
O ×2 at 0.3561 0.4789 0.2506; neighbours 2 Fe at 1.94 Å, 4 Li at 2.13–2.20 Å
O ×2 at 0.0006 0.7360 0.0075; neighbours 2 Fe at 1.94–2.01 Å, 4 Li at 1.97–2.08 Å
F ×2 at 0.8497 0.4711 0.2400; neighbours 3 Li at 1.98–2.09 Å, 2 Fe at 2.20–2.29 Å
F ×2 at 0.3151 0.9682 0.2599; neighbours 3 Li at 2.06–2.19 Å, 2 Fe at 2.14–2.20 Å
Volume 140.5 Å³ per formula unit, formation energy -2.216 eV/atom

### Na2VSiCO7
Space group P2_1/m (No. 11), 24 atoms in the conventional cell
Cell: a = 5.312 Å, b = 6.522 Å, c = 8.847 Å, β = 93.23 °
Na ×4 at 0.2237 0.5030 0.7852; neighbours 5 O at 2.23–2.44 Å
V ×2 at 0.7865 0.7500 0.6415; neighbours 6 O at 1.76–2.08 Å
Si ×2 at 0.7414 0.2500 0.5686; neighbours 4 O at 1.60–1.68 Å
C ×2 at 0.7147 0.7500 0.9164; neighbours 3 O at 1.24–1.31 Å
O ×2 at 0.3273 0.2500 0.9471; neighbours 1 C at 1.24 Å, 2 Na at 2.23 Å
O ×2 at 0.9372 0.7500 0.8632; neighbours 1 C at 1.30 Å, 1 V at 2.08 Å, 2 Na at 2.35 Å
O ×2 at 0.5364 0.7500 0.8083; neighbours 1 C at 1.31 Å, 1 V at 2.04 Å, 2 Na at 2.31 Å
O ×2 at 0.1199 0.7500 0.5912; neighbours 1 Si at 1.63 Å, 1 V at 1.85 Å, 2 Na at 2.40 Å
O ×2 at 0.4335 0.2500 0.5142; neighbours 1 Si at 1.68 Å, 1 V at 1.76 Å
O ×4 at 0.8042 0.0468 0.6642; neighbours 1 Si at 1.60 Å, 1 V at 1.95 Å, 1 Na at 2.44 Å
Volume 153.0 Å³ per formula unit, formation energy -2.346 eV/atom

### PbBiF5
Space group P1 (No. 1), 7 atoms in the conventional cell
Cell: a = 4.118 Å, b = 4.253 Å, c = 7.017 Å, α = 74.10 °, β = 74.75 °, γ = 61.40 °
Bi ×1 at 0.0262 0.0910 0.9685; neighbours 6 F at 2.14–2.69 Å
Pb ×1 at 0.5457 0.4679 0.4441; neighbours 8 F at 2.37–2.97 Å
F ×1 at 0.0737 0.1328 0.6264; neighbours 1 Bi at 2.32 Å, 3 Pb at 2.43–2.97 Å
F ×1 at 0.1846 0.2535 0.1832; neighbours 1 Bi at 2.17 Å, 1 Pb at 2.68 Å
F ×1 at 0.8383 0.8618 0.3600; neighbours 3 Pb at 2.37–2.71 Å, 1 Bi at 2.69 Å
F ×1 at 0.6174 0.6821 0.9850; neighbours 2 Bi at 2.22–2.27 Å
F ×1 at 0.3429 0.3859 0.8078; neighbours 1 Bi at 2.14 Å, 1 Pb at 2.45 Å
Volume 102.5 Å³ per formula unit, formation energy -2.322 eV/atom

### MgPb3V2O8
Space group P1 (No. 1), 14 atoms in the conventional cell
Cell: a = 5.825 Å, b = 5.857 Å, c = 7.239 Å, α = 91.68 °, β = 107.28 °, γ = 108.38 °
Mg ×1 at 0.2352 0.5410 0.2940; neighbours 5 O at 2.02–2.09 Å
V ×1 at 0.2662 0.5485 0.8006; neighbours 5 O at 1.68–2.04 Å
V ×1 at 0.7072 0.4135 0.1773; neighbours 4 O at 1.70–1.88 Å
Pb ×1 at 0.6061 0.3348 0.6497; neighbours 6 O at 2.27–3.04 Å
Pb ×1 at 0.8292 0.8973 0.4819; neighbours 5 O at 2.24–2.88 Å
Pb ×1 at 0.0023 0.8915 0.9970; neighbours 6 O at 2.25–2.87 Å
O ×1 at 0.2782 0.6862 0.0465; neighbours 1 V at 1.91 Å, 1 Mg at 2.05 Å, 1 Pb at 2.25 Å
O ×1 at 0.6176 0.5273 0.9365; neighbours 2 V at 1.87–2.04 Å, 2 Pb at 2.31–2.47 Å
O ×1 at 0.9692 0.6564 0.6883; neighbours 1 V at 1.98 Å, 3 Pb at 2.24–2.51 Å
O ×1 at 0.9022 0.2437 0.2115; neighbours 1 V at 1.70 Å, 1 Mg at 2.07 Å, 2 Pb at 2.85–2.88 Å
O ×1 at 0.1142 0.2480 0.7429; neighbours 1 V at 1.68 Å, 4 Pb at 2.51–3.04 Å
O ×1 at 0.9689 0.7144 0.2798; neighbours 1 V at 1.88 Å, 1 Mg at 2.09 Å, 2 Pb at 2.26–2.35 Å
O ×1 at 0.4097 0.6169 0.5877; neighbours 1 V at 1.96 Å, 1 Mg at 2.03 Å, 2 Pb at 2.27–2.81 Å
O ×1 at 0.4744 0.3572 0.2897; neighbours 1 V at 1.73 Å, 1 Mg at 2.02 Å, 1 Pb at 2.51 Å
Volume 221.7 Å³ per formula unit, formation energy -1.897 eV/atom

### Mn2SeS
Space group R-3m (No. 166), 12 atoms in the conventional cell
Cell: a = 3.760 Å, c = 18.440 Å
Mn ×6 at 0.0000 0.0000 0.2463; neighbours 3 S at 2.62 Å, 3 Se at 2.70 Å
Se ×3 at 0.6667 0.3333 0.3333; neighbours 6 Mn at 2.70 Å
S ×3 at 0.3333 0.6667 0.1667; neighbours 6 Mn at 2.62 Å
Volume 75.3 Å³ per formula unit, formation energy -1.036 eV/atom

### Pd3Ga
Space group Pm-3m (No. 221), 4 atoms in the conventional cell
Cell: a = 3.854 Å
Ga ×1 at 0.0000 0.0000 0.0000; neighbours 12 Pd at 2.72 Å
Pd ×3 at 0.0000 0.5000 0.5000; neighbours 8 Pd at 2.72 Å, 4 Ga at 2.72 Å
Volume 57.2 Å³ per formula unit, formation energy -0.518 eV/atom


# Crystal structures (±0.07 eV per atom)

### Y2FeAl3
Space group R-3m (No. 166), 18 atoms in the conventional cell
Cell: a = 5.513 Å, c = 13.154 Å
Y ×6 at 0.3333 0.6667 0.2930; neighbours 9 Al at 3.15–3.22 Å, 3 Fe at 3.23 Å, 4 Y at 3.32–3.36 Å
Al ×9 at 0.1667 0.8333 0.8333; neighbours 2 Fe at 2.71 Å, 4 Al at 2.76 Å, 6 Y at 3.15–3.22 Å
Fe ×3 at 0.6667 0.3333 0.3333; neighbours 6 Al at 2.71 Å, 6 Y at 3.23 Å
Volume 115.4 Å³ per formula unit, formation energy -2.66 eV per formula unit
Same arrangement of atoms: Zr2VCo3, Hf2NiAl3, Ce2Ru3Co, Ce2FeAl3

### CoAl
Space group Pm-3m (No. 221), 2 atoms in the conventional cell
Cell: a = 2.845 Å
Al ×1 at 0.0000 0.0000 0.0000; neighbours 8 Co at 2.46 Å, 6 Al at 2.85 Å
Co ×1 at 0.5000 0.5000 0.5000; neighbours 8 Al at 2.46 Å, 6 Co at 2.85 Å
Volume 23.0 Å³ per formula unit, formation energy -1.17 eV per formula unit
Same arrangement of atoms: LuRh, CrCo, ErIr, LiAg

### LiBePt2
Space group Fm-3m (No. 225), 16 atoms in the conventional cell
Cell: a = 5.671 Å
Li ×4 at 0.5000 0.5000 0.5000; neighbours 8 Pt at 2.46 Å
Be ×4 at 0.0000 0.0000 0.0000; neighbours 8 Pt at 2.46 Å
Pt ×8 at 0.2500 0.7500 0.2500; neighbours 4 Be at 2.46 Å, 4 Li at 2.46 Å, 6 Pt at 2.84 Å
Volume 45.6 Å³ per formula unit, formation energy -2.54 eV per formula unit
Same arrangement of atoms: Tb2IrAu, Ba2MgTl, Lu2AgGa, Sr2PdAg

### NpNi2Si2
Space group I4/mmm (No. 139), 10 atoms in the conventional cell
Cell: a = 3.924 Å, c = 9.633 Å
Np ×2 at 0.0000 0.0000 0.0000; neighbours 10 Si at 3.02–3.62 Å, 8 Ni at 3.11 Å, 4 Np at 3.92 Å
Si ×4 at 0.0000 0.0000 0.3759; neighbours 4 Ni at 2.31 Å, 1 Si at 2.39 Å, 5 Np at 3.02–3.62 Å
Ni ×4 at 0.5000 0.0000 0.2500; neighbours 4 Si at 2.31 Å, 4 Ni at 2.77 Å, 4 Np at 3.11 Å
Volume 74.2 Å³ per formula unit, formation energy -3.52 eV per formula unit
Same arrangement of atoms: HoNi2Si2, GdCo2Ge2, EuNi2Si2, PrRu2P2